Mixtures of solids and their lowest-energy products at 0 K (calculated)

Gd2Te3 + Sc2Te3: no products of lower energy found
3 CdTe + 2 Lu → 3 Cd + Lu2Te3   -108 ± 7 kcal/mol
Nb2O5 + Cr2O3 → 2 CrNbO4   -4 ± 5 kcal/mol
CaCl2 + Sc: no products of lower energy found
Ce2Se3 + MoSe2: no products of lower energy found
GeF4 + YF3: no products of lower energy found

Gd2Te3 + OsTe2: no products of lower energy found

HfS2 + Er2S3 = Er2HfS5
Formation energies (eV): HfS2 -5.339; Er2S3 -11.978; Er2HfS5 -17.443.
ΔE = 1×(-17.443) − 1×(-5.339) − 1×(-11.978) ≈ -0.13 ± 0.18 eV

3 CuF2 + 2 Y = 3 Cu + 2 YF3
Formation energies (eV): CuF2 -5.598; Y 0.000; Cu 0.000; YF3 -17.974.
ΔE = 3×(0.000) + 2×(-17.974) − 3×(-5.598) − 2×(0.000) ≈ -19.15 ± 0.2 eV

NaF + Mn: no products of lower energy found

MnI2 + GaI3: no products of lower energy found

TmN + PmN: no products of lower energy found

Gd2Te3 + PbTe: no products of lower energy found

LaCl3 + Al: no products of lower energy found

7 GeI2 + 2 RhI3 → 5 GeI4 + 2 RhGe
Formation energies (eV): GeI2 -0.926; RhI3 -1.335; GeI4 -1.656; RhGe -1.177.
ΔE = 5×(-1.656) + 2×(-1.177) − 7×(-0.926) − 2×(-1.335) ≈ -1.48 ± 0.2 eV

BaI2 + HfI4: no products of lower energy found

Tl2S + BaS: no products of lower energy found

5 WO3 + 6 Nb → 5 W + 3 Nb2O5
Formation energies (eV): WO3 -8.82; Nb 0.00; W 0.00; Nb2O5 -19.89.
ΔE = 5×(0.00) + 3×(-19.89) − 5×(-8.82) − 6×(0.00) = -15.57 ± 0.5 eV

4 HgSe + 4 K2Se → K2Hg3Se4 + K6HgSe4
Formation energies (eV): HgSe -0.551; K2Se -3.842; K2Hg3Se4 -6.379; K6HgSe4 -12.972.
ΔE = 1×(-6.379) + 1×(-12.972) − 4×(-0.551) − 4×(-3.842) ≈ -1.78 ± 0.6 eV

PF5 + Ag: no products of lower energy found